Relaxed crystal structure (computed, ±0.03 eV/atom)

### K2AgPdF6
Space group I4/mmm (No. 139), 20 atoms in the conventional cell
Cell: a = 6.055 Å, c = 8.798 Å
K ×4 at 0.5000 0.0000 0.7500; neighbours 12 F at 3.03–3.08 Å
Ag ×2 at 0.0000 0.0000 0.5000; neighbours 6 F at 2.25–2.34 Å
Pd ×2 at 0.5000 0.5000 0.5000; neighbours 6 F at 1.94–2.15 Å
F ×8 at 0.7734 0.7734 0.0000; neighbours 1 Pd at 1.94 Å, 1 Ag at 2.34 Å, 4 K at 3.08 Å
F ×4 at 0.5000 0.5000 0.7440; neighbours 1 Pd at 2.15 Å, 1 Ag at 2.25 Å, 4 K at 3.03 Å
Volume 161.3 Å³ per formula unit, formation energy -1.975 eV/atom
Same arrangement of atoms: Sr2MnNbO6, Sr2CrSnO6, Eu2SnNbO6, Ba2CrSnO6